## Relaxed crystal structures (computed, ±0.03 eV/atom)

### MgCr2Ti4O10
Space group P1 (No. 1), 17 atoms in the conventional cell
Cell: a = 5.094 Å, b = 5.718 Å, c = 7.300 Å, α = 107.35 °, β = 90.44 °, γ = 115.14 °
Mg ×1; neighbours 6 O at 2.00–2.16 Å
Ti ×1; neighbours 6 O at 1.92–2.15 Å
Ti ×1; neighbours 6 O at 1.75–2.43 Å
Ti ×1; neighbours 6 O at 1.95–2.13 Å, 1 Ti at 2.68 Å
Ti ×1; neighbours 6 O at 1.86–2.22 Å, 1 Ti at 2.68 Å
Cr ×1; neighbours 6 O at 2.01–2.41 Å
Cr ×1; neighbours 6 O at 2.01–2.54 Å
O ×1; neighbours 2 Ti at 2.01–2.17 Å, 1 Mg at 2.04 Å, 2 Cr at 2.11–2.21 Å
O ×1; neighbours 2 Cr at 2.01 Å, 2 Ti at 2.04–2.06 Å
O ×1; neighbours 3 Ti at 2.02–2.22 Å, 1 Mg at 2.09 Å, 1 Cr at 2.16 Å
O ×1; neighbours 3 Ti at 1.95–2.11 Å, 1 Cr at 2.01 Å
O ×1; neighbours 1 Cr at 2.04 Å, 3 Ti at 2.06–2.43 Å, 1 Mg at 2.16 Å
O ×1; neighbours 3 Ti at 1.95–2.15 Å, 1 Cr at 2.07 Å
O ×1; neighbours 2 Ti at 1.86–2.00 Å, 1 Mg at 2.05 Å, 1 Cr at 2.18 Å
O ×1; neighbours 2 Ti at 1.86–2.01 Å, 1 Mg at 2.03 Å, 1 Cr at 2.41 Å
O ×1; neighbours 2 Ti at 1.92 Å, 1 Mg at 2.00 Å, 1 Cr at 2.54 Å
O ×1; neighbours 2 Ti at 1.75–2.01 Å, 1 Cr at 2.31 Å
Volume 181.5 Å³ per formula unit, formation energy -2.778 eV/atom

### MgCrTiO4
Space group I-4m2 (No. 119), 14 atoms in the conventional cell
Cell: a = 4.046 Å, c = 8.428 Å
Mg ×2; neighbours 6 O at 2.03–2.15 Å
Ti ×2; neighbours 6 O at 2.00–2.02 Å
Cr ×2; neighbours 6 O at 2.03–2.06 Å
O ×4; neighbours 1 Ti at 2.00 Å, 2 Cr at 2.03 Å, 2 Mg at 2.03 Å
O ×4; neighbours 2 Ti at 2.02 Å, 1 Cr at 2.06 Å, 1 Mg at 2.15 Å
Volume 69.0 Å³ per formula unit, formation energy -2.702 eV/atom

### Mg6CrTiO8
Space group P4/mmm (No. 123), 16 atoms in the conventional cell
Cell: a = 4.213 Å, c = 8.672 Å
Mg ×1; neighbours 6 O at 2.11–2.17 Å
Mg ×1; neighbours 6 O at 2.11–2.16 Å
Mg ×4; neighbours 6 O at 2.11–2.17 Å
Ti ×1; neighbours 6 O at 2.11 Å
Cr ×1; neighbours 6 O at 2.11–2.22 Å
O ×2; neighbours 4 Mg at 2.11 Å, 1 Ti at 2.12 Å, 1 Cr at 2.22 Å
O ×2; neighbours 6 Mg at 2.11–2.17 Å
O ×2; neighbours 2 Ti at 2.11 Å, 4 Mg at 2.11–2.17 Å
O ×2; neighbours 2 Cr at 2.11 Å, 4 Mg at 2.11–2.17 Å
Volume 153.9 Å³ per formula unit, formation energy -2.784 eV/atom

### Mg14CrTiO16
Space group Pmmm (No. 47), 32 atoms in the conventional cell
Cell: a = 4.199 Å, b = 8.389 Å, c = 8.532 Å
Mg ×1; neighbours 6 O at 2.06–2.11 Å
Mg ×1; neighbours 6 O at 2.02–2.10 Å
Mg ×2; neighbours 6 O at 2.10–2.16 Å
Mg ×2; neighbours 6 O at 2.10–2.16 Å
Mg ×2; neighbours 6 O at 2.06–2.13 Å
Mg ×2; neighbours 6 O at 2.10–2.13 Å
Mg ×4; neighbours 6 O at 2.09–2.14 Å
Ti ×1; neighbours 6 O at 2.10–2.21 Å
Cr ×1; neighbours 6 O at 2.09–2.25 Å
O ×2; neighbours 5 Mg at 2.07–2.13 Å, 1 Ti at 2.13 Å
O ×2; neighbours 1 Cr at 2.09 Å, 5 Mg at 2.10–2.14 Å
O ×4; neighbours 6 Mg at 2.10–2.13 Å
O ×1; neighbours 2 Ti at 2.10 Å, 4 Mg at 2.13–2.16 Å
O ×1; neighbours 6 Mg at 2.10 Å
O ×1; neighbours 6 Mg at 2.06–2.11 Å
O ×1; neighbours 4 Mg at 2.10–2.16 Å, 2 Cr at 2.10 Å
O ×2; neighbours 5 Mg at 2.06–2.11 Å, 1 Ti at 2.21 Å
O ×2; neighbours 5 Mg at 2.02–2.10 Å, 1 Cr at 2.25 Å
Volume 300.6 Å³ per formula unit, formation energy -2.959 eV/atom